NaAgN2O4 polymorphs (computed, machine-learned potential, ±1.2 kcal/mol)

A) Fdd2, 110.0 Å³ per formula unit, energy above the lowest 0.0 kcal/mol
   Na: 6 O at 2.40–2.51 Å
   Ag: 1 N at 2.23 Å, 2 O at 2.40 Å
   N: 2 O at 1.25 Å
   N: 2 O at 1.25 Å, 1 Ag at 2.23 Å
   O: 1 N at 1.25 Å, 2 Na at 2.40–2.51 Å
   O: 1 N at 1.25 Å, 1 Ag at 2.40 Å, 1 Na at 2.43 Å

B) F222, 112.5 Å³ per formula unit, energy above the lowest 1.8 kcal/mol
   Na: 4 O at 2.34 Å
   Na: 8 O at 2.45–2.66 Å
   Ag: 4 O at 2.41 Å
   Ag: 2 N at 2.19 Å
   N: 2 O at 1.25 Å
   N: 2 O at 1.25 Å, 1 Ag at 2.19 Å
   O: 1 N at 1.25 Å, 2 Na at 2.34–2.66 Å
   O: 1 N at 1.25 Å, 1 Ag at 2.41 Å, 1 Na at 2.45 Å


NaAgO polymorphs (±7 meV/atom)

a) I4/mmm, 51.0 Å³ per formula unit, relative energy 0 meV/atom
   Na: 4 O at 2.31–2.34 Å
   Ag: 2 O at 2.06 Å
   O: 2 Ag at 2.06 Å, 4 Na at 2.31–2.34 Å
b) F-43m, 43.5 Å³ per formula unit, relative energy 275 meV/atom
   Na: 4 O at 2.42 Å
   Ag: 4 O at 2.42 Å
   O: 4 Na at 2.42 Å, 4 Ag at 2.42 Å


NaAl3 polymorphs (±0.6 kcal/mol)

1) I4/mmm, 75.1 Å³ per formula unit, energy above the lowest 1.8 kcal/mol; a = 4.249 Å, c = 8.324 Å
   Na (0.000, 0.000, 0.000): 12 Al at 2.97–3.00 Å
   Al (0.500, 0.000, 0.750): 8 Al at 2.97–3.00 Å, 4 Na at 2.97 Å
   Al (0.500, 0.500, 0.000): 8 Al at 2.97 Å, 4 Na at 3.00 Å

2) Pm-3m, 74.4 Å³ per formula unit, energy above the lowest 0.0 kcal/mol; a = 4.206 Å
   Na (0.000, 0.000, 0.000): 12 Al at 2.97 Å
   Al (0.000, 0.500, 0.500): 8 Al at 2.97 Å, 4 Na at 2.97 Å

3) I4/mmm, 75.5 Å³ per formula unit, energy above the lowest 4.9 kcal/mol; a = 4.883 Å, c = 6.335 Å
   Na (0.000, 0.000, 0.000): 14 Al at 2.91–3.45 Å
   Al (0.500, 0.000, 0.750): 4 Na at 2.91 Å, 4 Al at 2.91 Å
   Al (0.000, 0.000, 0.500): 8 Al at 2.91 Å, 6 Na at 3.17–3.45 Å


NaAl3H2Si3O12 polymorphs (±14 kJ/mol)

A) Cc, 221.7 Å³ per formula unit, energy above the lowest 5.3 kJ/mol; a = 5.150 Å, b = 8.920 Å, c = 19.308 Å, β = 90.1 °
   Na: 5 O at 2.30–2.76 Å
   Al: 4 to 6 O at 1.73–1.99 Å
   Si: 4 O at 1.60–1.65 Å
   H: 1 O at 0.96 Å
   O: 0 to 2 Si at 1.60–1.65 Å, 0 to 3 Al at 1.73–1.99 Å, 0 to 1 Na at 2.30–2.76 Å, 0 to 1 H at 0.96 Å

B) P2/c, 216.1 Å³ per formula unit, energy above the lowest 0.0 kJ/mol; a = 5.105 Å, b = 8.856 Å, c = 19.144 Å, β = 93.1 °
   Na: 6 O at 2.40–2.98 Å
   Al: 4 to 6 O at 1.73–1.95 Å
   Si: 4 O at 1.59–1.64 Å
   H: 1 O at 0.96 Å
   O: 0 to 2 Si at 1.59–1.64 Å, 0 to 3 Al at 1.73–1.95 Å, 0 to 1 H at 0.96 Å, 0 to 1 Na at 2.40–2.98 Å


NaAl3H4P2O12 polymorphs

A) P2_1, 197.6 Å³ per formula unit, energy above the lowest 0.0 kJ/mol
   Na: 8 O at 2.39–2.96 Å
   Al: 6 O at 1.79–2.12 Å
   P: 4 O at 1.52–1.57 Å
   H: 1 O at 0.97 Å
   O: 0 to 1 P at 1.52–1.57 Å, 1 to 2 Al at 1.79–2.12 Å, 0 to 1 Na at 2.39–2.96 Å, 0 to 1 H at 0.97 Å
B) P2_1/c, 197.4 Å³ per formula unit, energy above the lowest 2.7 kJ/mol
   Na: 8 O at 2.42–2.96 Å
   Al: 6 O at 1.79–2.08 Å
   P: 4 O at 1.52–1.56 Å
   H: 1 O at 0.97 Å
   O: 0 to 1 H at 0.97 Å, 1 to 2 Al at 1.79–2.08 Å, 0 to 1 Na at 2.42–2.96 Å, 0 to 1 P at 1.52–1.56 Å


NaAl6Sb7Te8Cl24 polymorphs (±7 kcal/mol)

a) P1, 1357.9 Å³ per formula unit, relative energy 0.5 kcal/mol; a = 11.621 Å, b = 12.036 Å, c = 12.219 Å, α = 111.7 °, β = 111.6 °, γ = 101.8 °
   Na: 6 Cl at 2.73–2.99 Å
   Al: 4 Cl at 2.11–2.17 Å
   Sb: 3 to 6 Te at 2.84–3.02 Å
   Te: 3 Sb at 2.84–3.02 Å
   Cl: 1 Al at 2.11–2.17 Å, 0 to 1 Na at 2.73–2.99 Å

b) P-1, 1358.0 Å³ per formula unit, relative energy 0.0 kcal/mol; a = 12.142 Å, b = 12.749 Å, c = 18.269 Å, α = 87.5 °, β = 89.5 °, γ = 74.0 °
   Na: 6 Cl at 2.73–3.06 Å
   Al: 4 Cl at 2.11–2.18 Å
   Sb: 3 to 6 Te at 2.84–3.05 Å
   Te: 3 Sb at 2.84–3.05 Å
   Cl: 1 Al at 2.11–2.18 Å, 0 to 1 Na at 2.73–3.06 Å